# Relaxed crystal structures (computed, ±0.03 eV per atom)

### LiV2OF5
Space group P3 (No. 143), 27 atoms in the conventional cell
Cell: a = 8.504 Å, c = 4.471 Å
Li ×1 at 0.0000 0.0000 0.4971
Li ×1 at 0.6667 0.3333 0.9744
Li ×1 at 0.3333 0.6667 0.4809
V ×3 at 0.6731 0.9983 0.9877
V ×3 at 0.6741 0.6472 0.5170
O ×3 at 0.7796 0.2041 0.7638
F ×3 at 0.8820 0.1028 0.2648
F ×3 at 0.7761 0.8777 0.7396
F ×3 at 0.8934 0.4487 0.2395
F ×3 at 0.1110 0.5601 0.7409
F ×3 at 0.2244 0.7932 0.2625
Volume 93.3 Å³ per formula unit, formation energy -27.37 eV per formula unit

---

### TiGeS3
Space group Pnma (No. 62), 20 atoms in the conventional cell
Cell: a = 8.867 Å, b = 3.448 Å, c = 13.205 Å
Ti ×4 at 0.8464 0.2500 0.9513
Ge ×4 at 0.5669 0.7500 0.8391
S ×4 at 0.0170 0.7500 0.8905
S ×4 at 0.7344 0.2500 0.7847
S ×4 at 0.6745 0.7500 0.0092
Volume 100.9 Å³ per formula unit, formation energy -4.93 eV per formula unit

---

### V2O5
Space group Cmcm (No. 63), 28 atoms in the conventional cell
Cell: a = 3.558 Å, b = 9.814 Å, c = 11.331 Å
V ×8 at 0.0000 0.2946 0.6041
O ×4 at 0.0000 0.2262 0.7500
O ×8 at 0.0000 0.4539 0.6208
O ×8 at 0.5000 0.2497 0.5684
Volume 98.9 Å³ per formula unit, formation energy -16.04 eV per formula unit

---

### TbPO4
Space group I4_1/a (No. 88), 24 atoms in the conventional cell, origin choice 2
Cell: a = 4.824 Å, c = 11.207 Å
Tb ×4 at 0.5000 0.7500 0.6250
P ×4 at 0.0000 0.2500 0.6250
O ×16 at 0.2409 0.3702 0.5509
Volume 65.2 Å³ per formula unit, formation energy -20.03 eV per formula unit
Same arrangement of atoms: GdAsO4, TiSiO4, AgBrO4, HoVO4

---

### CsErMo2O8
Space group Pccm (No. 49), 24 atoms in the conventional cell
Cell: a = 5.017 Å, b = 9.399 Å, c = 7.911 Å
Cs ×2 at 0.5000 0.5000 0.2500
Er ×2 at 0.5000 0.0000 0.2500
Mo ×4 at 0.0248 0.1938 0.5000
O ×4 at 0.7510 0.0619 0.5000
O ×8 at 0.7588 0.1888 0.1776
O ×4 at 0.8849 0.3602 0.5000
Volume 186.5 Å³ per formula unit, formation energy -30.98 eV per formula unit

---

### KSnAsO5
Space group Pna2_1 (No. 33), 64 atoms in the conventional cell
Cell: a = 13.374 Å, b = 6.659 Å, c = 10.932 Å
K ×4 at 0.6298 0.2251 0.2971
K ×4 at 0.1123 0.6898 0.5595
Sn ×4 at 0.7499 0.7457 0.2505
Sn ×4 at 0.6249 0.4997 0.9993
As ×4 at 0.5021 0.3333 0.7481
As ×4 at 0.8223 0.4975 0.5018
O ×4 at 0.2590 0.4688 0.8869
O ×4 at 0.7534 0.9745 0.1239
O ×4 at 0.2311 0.0443 0.8769
O ×4 at 0.7219 0.5247 0.1353
O ×4 at 0.4003 0.8212 0.2279
O ×4 at 0.8978 0.3028 0.4746
O ×4 at 0.6007 0.1918 0.0284
O ×4 at 0.5092 0.5076 0.1294
O ×4 at 0.0099 0.0202 0.8734
O ×4 at 0.5971 0.8174 0.2689
Volume 121.7 Å³ per formula unit, formation energy -15.22 eV per formula unit

---

### FeN2Cl2
Space group Amm2 (No. 38), 10 atoms in the conventional cell
Cell: a = 3.348 Å, b = 7.332 Å, c = 8.305 Å
Fe ×2 at 0.0000 0.5000 0.0604
N ×2 at 0.0000 0.5000 0.7113
N ×2 at 0.0000 0.5000 0.2414
Cl ×4 at 0.5000 0.2873 0.9933
Volume 101.9 Å³ per formula unit, formation energy 5.01 eV per formula unit

---

### HgTl2GeTe4
Space group I-42m (No. 121), 16 atoms in the conventional cell
Cell: a = 8.324 Å, c = 7.047 Å
Tl ×4 at 0.5000 0.0000 0.5000
Hg ×2 at 0.0000 0.0000 0.5000
Ge ×2 at 0.5000 0.5000 0.5000
Te ×8 at 0.8238 0.1762 0.7750
Volume 244.1 Å³ per formula unit, formation energy -1.75 eV per formula unit
Same arrangement of atoms: CdTl2SnTe4, CdTl2GeTe4